Relaxed crystal structures (calculated, ±0.7 kcal/mol per atom)

PtO3
Space group Pnma (No. 62), 16 atoms in the conventional cell
Cell: a = 4.869 Å, b = 7.063 Å, c = 4.844 Å
Pt ×4 at 0.5000 0.0000 0.0000; neighbours 6 O at 1.94 Å
O ×8 at 0.1417 0.0798 0.8595; neighbours 2 Pt at 1.96 Å
O ×4 at 0.4356 0.7500 0.8459; neighbours 2 Pt at 1.94 Å
Volume 41.6 Å³ per formula unit, formation energy -1 kcal/mol

Ca2FeSbO6
Space group P2_1/c (No. 14), 20 atoms in the conventional cell
Cell: a = 5.407 Å, b = 5.529 Å, c = 9.395 Å, β = 124.98 °
Ca ×4 at 0.7619 0.0485 0.7505; neighbours 9 O at 2.33–3.15 Å
Fe ×2 at 0.0000 0.5000 0.0000; neighbours 6 O at 2.01 Å
Sb ×2 at 0.5000 0.5000 0.5000; neighbours 6 O at 1.97 Å
O ×4 at 0.6598 0.0265 0.2478; neighbours 1 Sb at 1.97 Å, 1 Fe at 2.01 Å, 3 Ca at 2.33–3.15 Å
O ×4 at 0.2532 0.2084 0.4535; neighbours 1 Sb at 1.98 Å, 1 Fe at 2.02 Å, 3 Ca at 2.35–2.71 Å
O ×4 at 0.8389 0.2970 0.5453; neighbours 1 Sb at 1.98 Å, 1 Fe at 2.02 Å, 3 Ca at 2.35–2.69 Å
Volume 115.1 Å³ per formula unit, formation energy -573 kcal/mol